# Relaxed crystal structures (calculated, from a machine-learned potential, ±5 kJ/mol per atom)

### GdNi2Cd20
Space group Fd-3m (No. 227), 184 atoms in the conventional cell, origin choice 2
Cell: a = 15.406 Å
Gd ×8 at 0.3750 0.8750 0.3750
Cd ×96 at 0.6759 0.8099 0.8099
Cd ×48 at 0.3750 0.8750 0.7383
Cd ×16 at 0.5000 0.7500 0.2500
Ni ×16 at 0.5000 0.2500 0.2500
Volume 457.1 Å³ per formula unit, formation energy -264 kJ/mol

### CdGdO3
Space group Cm (No. 8), 10 atoms in the conventional cell
Cell: a = 11.074 Å, b = 4.257 Å, c = 3.610 Å, β = 90.31 °
Gd ×2 at 0.6583 0.0000 0.0009
Cd ×2 at 0.4647 0.5000 0.4975
O ×2 at 0.5841 0.5000 0.0004
O ×2 at 0.5172 0.0000 0.4984
O ×2 at 0.2756 0.5000 0.5028
Volume 85.1 Å³ per formula unit, formation energy -1011 kJ/mol

### CdGdTiSbO7
Space group P4_122 (No. 91), 44 atoms in the conventional cell
Cell: a = 7.201 Å, c = 10.216 Å
Gd ×4 at 0.5000 0.2395 0.0000
Ti ×4 at 0.2603 0.5000 0.2500
Cd ×4 at 0.0000 0.2404 0.0000
Sb ×4 at 0.7448 0.0000 0.7500
O ×4 at 0.7562 0.2438 0.1250
O ×8 at 0.0525 0.4473 0.3698
O ×8 at 0.2629 0.2499 0.1762
O ×4 at 0.4549 0.4549 0.3750
O ×4 at 0.9485 0.9485 0.8750
Volume 132.4 Å³ per formula unit, formation energy -2821 kJ/mol

### Gd2Pd2Cd
Space group P4/mbm (No. 127), 10 atoms in the conventional cell
Cell: a = 7.645 Å, c = 3.751 Å
Gd ×4 at 0.8281 0.3281 0.5000
Cd ×2 at 0.0000 0.0000 0.0000
Pd ×4 at 0.6292 0.1292 0.0000
Volume 109.6 Å³ per formula unit, formation energy -385 kJ/mol

### CdGd2Se4
Space group I-42d (No. 122), 28 atoms in the conventional cell
Cell: a = 9.585 Å, c = 8.492 Å
Gd ×8 at 0.7312 0.2500 0.6250
Cd ×4 at 0.0000 0.5000 0.7500
Se ×16 at 0.0486 0.7586 0.8598
Volume 195.0 Å³ per formula unit, formation energy -1135 kJ/mol

### Gd2CdTl
Space group Fm-3m (No. 225), 16 atoms in the conventional cell
Cell: a = 7.510 Å
Gd ×8 at 0.2500 0.2500 0.2500
Tl ×4 at 0.0000 0.0000 0.5000
Cd ×4 at 0.0000 0.0000 0.0000
Volume 105.9 Å³ per formula unit, formation energy -177 kJ/mol

# Relaxed crystal structure (±1.2 kcal/mol per atom)

CdGe3
Space group Cmcm (No. 63), 16 atoms in the conventional cell
Cell: a = 10.800 Å, b = 5.568 Å, c = 5.262 Å
Cd ×4 at 0.5000 0.1309 0.7500
Ge ×8 at 0.7351 0.4639 0.2500
Ge ×4 at 0.5000 0.3684 0.2500
Volume 79.1 Å³ per formula unit, formation energy 26 kcal/mol